Reaction energies between solids at 0 K (computed)

3 CaI2 + Lu2Se3 = 3 CaSe + 2 LuI3
Formation energies (kJ/mol): CaI2 -537.3; Lu2Se3 -1022.5; CaSe -446.6; LuI3 -557.7.
ΔE = 3×(-446.6) + 2×(-557.7) − 3×(-537.3) − 1×(-1022.5) ≈ 179 ± 40 kJ/mol

6 NaF + Y2Te3 = 3 Na2Te + 2 YF3
Formation energies (kJ/mol): NaF -576; Y2Te3 -812; Na2Te -321; YF3 -1734.
ΔE = 3×(-321) + 2×(-1734) − 6×(-576) − 1×(-812) = -163 ± 50 kJ/mol

6 NaBr + Sc2Se3 = 3 Na2Se + 2 ScBr3
Formation energies (kJ/mol): NaBr -355; Sc2Se3 -950; Na2Se -367; ScBr3 -711.
ΔE = 3×(-367) + 2×(-711) − 6×(-355) − 1×(-950) = 557 ± 50 kJ/mol

Rb2S + BaO = Rb2O + BaS
Formation energies (kJ/mol): Rb2S -350.8; BaO -552.8; Rb2O -324.0; BaS -473.4.
ΔE = 1×(-324.0) + 1×(-473.4) − 1×(-350.8) − 1×(-552.8) ≈ 106 ± 11 kJ/mol

BeI2 + CaBr2 = BeBr2 + CaI2
Formation energies (kJ/mol): BeI2 -210.0; CaBr2 -671.8; BeBr2 -354.3; CaI2 -537.3.
ΔE = 1×(-354.3) + 1×(-537.3) − 1×(-210.0) − 1×(-671.8) ≈ -10 ± 4 kJ/mol

3 MgI2 + Ca3N2 = Mg3N2 + 3 CaI2
Formation energies (kJ/mol): MgI2 -367.5; Ca3N2 -406.8; Mg3N2 -437.5; CaI2 -537.3.
ΔE = 1×(-437.5) + 3×(-537.3) − 3×(-367.5) − 1×(-406.8) ≈ -540 ± 50 kJ/mol

BeS + MgF2 = BeF2 + MgS
Formation energies (kJ/mol): BeS -258; MgF2 -1127; BeF2 -1035; MgS -337.
ΔE = 1×(-1035) + 1×(-337) − 1×(-258) − 1×(-1127) = 13 ± 11 kJ/mol

3 Cs2O + 2 ScF3 = 6 CsF + Sc2O3
Formation energies (kJ/mol): Cs2O -339.2; ScF3 -1652.7; CsF -555.3; Sc2O3 -1922.5.
ΔE = 6×(-555.3) + 1×(-1922.5) − 3×(-339.2) − 2×(-1652.7) ≈ -931 ± 30 kJ/mol


Ca3TI3, T = P, As and Sb, space group I4_132 (No. 214) (±3 kJ/mol per atom)

compound  a (Å)   T–Ca distance (Å)  formation energy (kJ/mol)
Ca3PI3    12.237  2.86               −1168
Ca3AsI3   12.345  2.91               −1170
Ca3SbI3   12.639  3.06               −1104


Lowest-energy products of mixtures of solids, 0 K

CaI2 + LaI3: no products of lower energy found

NiS + SiS2: no products of lower energy found

2 TlBr3 + 3 Ba = 2 Tl + 3 BaBr2
Formation energies (kJ/mol): TlBr3 -202.01; Ba 0.00; Tl 0.00; BaBr2 -747.46.
ΔE = 2×(0.00) + 3×(-747.46) − 2×(-202.01) − 3×(0.00) ≈ -1838 ± 20 kJ/mol

Y2O3 + EuO = EuY2O4
Formation energies (kJ/mol): Y2O3 -1924; EuO -596; EuY2O4 -2522.
ΔE = 1×(-2522) − 1×(-1924) − 1×(-596) = -2 ± 11 kJ/mol

SbCl3 + WCl4: no products of lower energy found

Dy2O3 + Pd: no products of lower energy found


Reaction energies between solids at 0 K

3 CaI2 + 2 AlBr3 ⟶ 3 CaBr2 + 2 AlI3   −4 ± 3 kcal/mol
MgS + CaO ⟶ MgO + CaS   −26 ± 2 kcal/mol
Li2O + 2 CsF ⟶ 2 LiF + Cs2O   32 ± 3 kcal/mol
2 LaN + Lu2S3 ⟶ La2S3 + 2 LuN   −72 ± 7 kcal/mol
3 BaO + Lu2Te3 ⟶ 3 BaTe + Lu2O3   −171 ± 8 kcal/mol
K2Te + ZnBr2 ⟶ 2 KBr + ZnTe   −54 ± 4 kcal/mol